Mg14JGa, J = V, Fe, Cu and Zn, space group P-6m2 (No. 187) (calculated, ±0.05 eV/atom)

compound: Mg14VGa, Mg14FeGa, Mg14CuGa, Mg14ZnGa
a (Å): 6.271, 6.233, 6.228, 6.260
c (Å): 10.048, 10.001, 10.044, 10.141
volume per formula unit (Å³): 342.2, 336.5, 337.4, 344.1
J–Mg distance (Å): 3.06, 3.01, 3.02, 3.09
energy of formation (eV/atom): 0.059, 0.054, 0.006, -0.009

Mg6TB, T = V, Cr, Fe and Co, space group Amm2 (No. 38)

Mg6VB: a 3.332 Å; b 9.228 Å; c 10.219 Å; volume per formula unit 157.1 Å³; T–B distance 2.08 Å; formation energy 0.210 eV/atom. Mg6CrB: a 3.307 Å; b 9.269 Å; c 10.194 Å; volume per formula unit 156.2 Å³; T–B distance 2.04 Å; formation energy 0.222 eV/atom. Mg6FeB: a 3.204 Å; b 9.344 Å; c 10.129 Å; volume per formula unit 151.6 Å³; T–B distance 1.91 Å; formation energy 0.143 eV/atom. Mg6CoB: a 3.206 Å; b 9.300 Å; c 10.100 Å; volume per formula unit 150.6 Å³; T–B distance 1.89 Å; formation energy 0.069 eV/atom.

Mg6RFe, R = V, Cr, Co and Cu, space group Amm2 (No. 38) (±0.05 eV per atom)

- Mg6VFe: a 4.873 Å, b 5.934 Å, c 10.736 Å, R–Mg distance 2.93 Å, formation energy 2.23 eV per formula unit
- Mg6CrFe: a 4.877 Å, b 6.095 Å, c 10.579 Å, R–Mg distance 2.97 Å, formation energy 2.10 eV per formula unit
- Mg6CoFe: a 4.751 Å, b 5.881 Å, c 10.474 Å, R–Mg distance 2.84 Å, formation energy 1.77 eV per formula unit
- Mg6CuFe: a 4.758 Å, b 6.112 Å, c 10.382 Å, R–Mg distance 2.90 Å, formation energy 1.36 eV per formula unit